Crystal structures (computed, from a machine-learned potential, ±0.07 eV/atom)

### Cs2KNdBr6
Space group Fm-3m (No. 225), 40 atoms in the conventional cell
Cell: a = 11.769 Å
Cs ×8 at 0.2500 0.7500 0.7500; neighbours 12 Br at 4.16 Å
K ×4 at 0.0000 0.0000 0.0000; neighbours 6 Br at 3.05 Å
Nd ×4 at 0.0000 0.0000 0.5000; neighbours 6 Br at 2.83 Å
Br ×24 at 0.7406 0.5000 0.5000; neighbours 1 Nd at 2.83 Å, 1 K at 3.05 Å, 4 Cs at 4.16 Å
Volume 407.6 Å³ per formula unit, formation energy -2.105 eV/atom

### FeNb3Se6
Space group P6_322 (No. 182), 20 atoms in the conventional cell
Cell: a = 5.990 Å, c = 12.727 Å
Nb ×2 at 0.0000 0.0000 0.0000; neighbours 6 Se at 2.58 Å
Nb ×4 at 0.6667 0.3333 0.5010; neighbours 6 Se at 2.59–2.62 Å
Fe ×2 at 0.6667 0.3333 0.7500; neighbours 6 Se at 2.54 Å
Se ×12 at 0.3264 0.9926 0.8693; neighbours 1 Fe at 2.54 Å, 3 Nb at 2.58–2.62 Å
Volume 197.7 Å³ per formula unit, formation energy -0.938 eV/atom

### CaNi2O4
Space group I4_1/a (No. 88), 28 atoms in the conventional cell, origin choice 2
Cell: a = 6.601 Å, c = 6.803 Å
Ca ×4 at 0.0000 0.2500 0.6250; neighbours 8 O at 2.21–2.73 Å
Ni ×8 at 0.7500 0.7500 0.7500; neighbours 6 O at 1.88–2.22 Å
O ×16 at 0.6854 0.7192 0.4827; neighbours 3 Ni at 1.88–2.22 Å, 2 Ca at 2.21–2.73 Å
Volume 74.1 Å³ per formula unit, formation energy -1.648 eV/atom

### ScU3Sb5
Space group P6_3/mcm (No. 193), 18 atoms in the conventional cell
Cell: a = 9.221 Å, c = 6.174 Å
Sc ×2 at 0.0000 0.0000 0.5000; neighbours 6 Sb at 2.91 Å, 2 Sc at 3.09 Å, 6 U at 3.87 Å
U ×6 at 0.0000 0.6147 0.2500; neighbours 9 Sb at 3.15–3.27 Å, 6 U at 3.74–4.71 Å, 2 Sc at 3.87 Å
Sb ×4 at 0.3333 0.6667 0.0000; neighbours 2 Sb at 3.09 Å, 6 U at 3.25 Å
Sb ×6 at 0.0000 0.2680 0.2500; neighbours 2 Sc at 2.91 Å, 5 U at 3.15–3.27 Å
Volume 227.3 Å³ per formula unit, formation energy -0.791 eV/atom

### ScBP2O10
Space group P6_122 (No. 178), 84 atoms in the conventional cell
Cell: a = 9.377 Å, c = 15.763 Å
Sc ×6 at 0.8919 0.4459 0.0833; neighbours 6 O at 1.98–2.42 Å
B ×6 at 0.3126 0.1563 0.0833; neighbours 4 O at 1.46 Å
P ×12 at 0.3852 0.1738 0.9161; neighbours 4 O at 1.51–1.55 Å
O ×12 at 0.1844 0.7592 0.8455; neighbours 1 B at 1.47 Å, 1 P at 1.55 Å
O ×12 at 0.2195 0.0177 0.8992; neighbours 1 B at 1.46 Å, 1 P at 1.53 Å
O ×12 at 0.3678 0.3199 0.8892; neighbours 1 P at 1.52 Å, 1 Sc at 1.98 Å
O ×12 at 0.1657 0.6873 0.2857; neighbours 1 Sc at 2.42 Å
O ×12 at 0.5232 0.1701 0.8683; neighbours 1 P at 1.51 Å, 1 Sc at 2.02 Å
Volume 200.0 Å³ per formula unit, formation energy -2.111 eV/atom

### RbPdAlF6
Space group Pnma (No. 62), 36 atoms in the conventional cell
Cell: a = 7.206 Å, b = 7.074 Å, c = 10.017 Å
Rb ×4 at 0.4725 0.2500 0.6303; neighbours 12 F at 2.76–3.57 Å
Al ×4 at 0.5000 0.0000 0.0000; neighbours 6 F at 1.79 Å
Pd ×4 at 0.2108 0.7500 0.7647; neighbours 6 F at 2.11–2.20 Å
F ×8 at 0.7872 0.5366 0.5892; neighbours 1 Al at 1.79 Å, 1 Pd at 2.17 Å, 2 Rb at 3.07–3.26 Å
F ×8 at 0.6251 0.0043 0.8456; neighbours 1 Al at 1.79 Å, 1 Pd at 2.20 Å, 2 Rb at 2.98–3.06 Å
F ×4 at 0.9493 0.7500 0.8602; neighbours 2 Pd at 2.11 Å, 3 Rb at 2.76–3.54 Å
F ×4 at 0.0382 0.7500 0.4871; neighbours 2 Al at 1.79 Å, 1 Rb at 3.57 Å
Volume 127.7 Å³ per formula unit, formation energy -2.890 eV/atom

### Tm4RhIn
Space group F-43m (No. 216), 96 atoms in the conventional cell
Cell: a = 13.354 Å
Tm ×24 at 0.0621 0.2500 0.7500; neighbours 2 In at 3.17 Å, 10 Tm at 3.40–3.55 Å, 2 Rh at 3.40 Å
Tm ×16 at 0.8502 0.3502 0.8502; neighbours 3 Rh at 2.78 Å, 3 In at 3.36 Å, 9 Tm at 3.40–3.78 Å
Tm ×24 at 0.0000 0.1909 0.0000; neighbours 2 Rh at 2.76 Å, 2 In at 3.40 Å, 10 Tm at 3.53–3.61 Å
In ×16 at 0.9170 0.4170 0.0830; neighbours 3 In at 3.13 Å, 9 Tm at 3.17–3.40 Å
Rh ×16 at 0.8579 0.6421 0.3579; neighbours 9 Tm at 2.76–3.40 Å
Volume 148.8 Å³ per formula unit, formation energy -0.593 eV/atom

### CoNiS4
Space group P2_1/c (No. 14), 12 atoms in the conventional cell
Cell: a = 5.583 Å, b = 5.591 Å, c = 5.597 Å, β = 90.16 °
Co ×2 at 0.0000 0.0000 0.0000; neighbours 6 S at 2.31–2.34 Å
Ni ×2 at 0.5000 0.0000 0.5000; neighbours 6 S at 2.37 Å
S ×4 at 0.3877 0.3960 0.6042; neighbours 1 S at 2.07 Å, 1 Co at 2.31 Å, 2 Ni at 2.37 Å
S ×4 at 0.1022 0.6104 0.1101; neighbours 1 S at 2.08 Å, 2 Co at 2.33 Å, 1 Ni at 2.39 Å
Volume 87.3 Å³ per formula unit, formation energy -0.457 eV/atom